## Crystal structures of LaH2NSO7 (computed, machine-learned potential, ±8 kJ/mol)

a) P4_1, 154.0 Å³ per formula unit, energy above the lowest 0.0 kJ/mol; a = 7.404 Å, c = 11.234 Å
   La: 9 O at 2.35–3.04 Å
   H: 1 O at 0.97–0.98 Å
   S: 4 O at 1.44–1.57 Å
   N: 2 O at 1.23–1.30 Å
   O: 0 to 1 H at 0.97–0.98 Å, 0 to 1 S at 1.44–1.57 Å, 1 to 2 La at 2.35–3.04 Å, 0 to 1 N at 1.23–1.30 Å
b) P4_1, 148.9 Å³ per formula unit, energy above the lowest 312.4 kJ/mol; a = 8.671 Å, c = 7.921 Å
   La: 9 O at 2.35–2.81 Å
   H: 1 O at 0.99 Å
   S: 3 O at 1.49–1.62 Å
   N: 2 O at 1.25 Å
   O: 0 to 1 O at 1.47 Å, 0 to 2 La at 2.35–2.81 Å, 0 to 1 H at 0.99 Å, 0 to 1 S at 1.49–1.62 Å, 0 to 1 N at 1.25 Å
c) P4_1, 153.2 Å³ per formula unit, energy above the lowest 283.2 kJ/mol; a = 7.718 Å, c = 10.288 Å
   La: 10 O at 2.41–2.85 Å
   H: 1 O at 0.99 Å
   S: 3 O at 1.49–1.65 Å
   N: 2 O at 1.26 Å
   O: 0 to 1 O at 1.48 Å, 1 to 2 La at 2.41–2.85 Å, 0 to 1 S at 1.49–1.65 Å, 0 to 1 N at 1.26 Å, 0 to 1 H at 0.99 Å